## Relaxed crystal structure (computed, ±5 kJ/mol per atom)

### MnHPO5
Space group P-1 (No. 2), 16 atoms in the conventional cell
Cell: a = 5.056 Å, b = 5.067 Å, c = 6.977 Å, α = 107.24 °, β = 106.10 °, γ = 101.01 °
Mn ×1 at 0.0000 0.0000 0.5000; neighbours 6 O at 1.87–1.90 Å
Mn ×1 at 0.0000 0.0000 0.0000; neighbours 6 O at 1.86–1.90 Å
P ×2 at 0.6750 0.3226 0.7554; neighbours 4 O at 1.53–1.56 Å
H ×2 at 0.0817 0.6921 0.6997; neighbours 1 O at 0.98 Å
O ×2 at 0.9093 0.1024 0.2545; neighbours 1 H at 0.98 Å, 2 Mn at 1.90 Å
O ×2 at 0.8978 0.3206 0.6400; neighbours 1 P at 1.56 Å, 1 Mn at 1.88 Å
O ×2 at 0.6262 0.7551 0.4095; neighbours 1 P at 1.53 Å, 1 Mn at 1.87 Å
O ×2 at 0.7533 0.6297 0.9172; neighbours 1 P at 1.53 Å, 1 Mn at 1.86 Å
O ×2 at 0.6859 0.1068 0.8682; neighbours 1 P at 1.53 Å, 1 Mn at 1.86 Å
Volume 78.3 Å³ per formula unit, formation energy -1512 kJ/mol